# Crystal structures of La2HfO5 (computed, machine-learned potential, ±1.2 kcal/mol)

a) Cmcm, 139.5 Å³ per formula unit, relative energy 16.9 kcal/mol
   La: 6 O at 2.32–2.62 Å
   Hf: 6 O at 2.03–2.18 Å
   O: 1 Hf at 2.03 Å, 2 La at 2.33–2.39 Å
   O: 1 Hf at 2.17 Å, 3 La at 2.32–2.53 Å
   O: 2 Hf at 2.18 Å, 2 La at 2.62 Å
b) C2/c, 120.5 Å³ per formula unit, relative energy 3.8 kcal/mol
   La: 7 O at 2.34–2.66 Å
   Hf: 6 O at 2.06–2.12 Å
   O: 1 Hf at 2.06 Å, 3 La at 2.37–2.61 Å
   O: 1 Hf at 2.12 Å, 3 La at 2.34–2.58 Å
   O: 2 Hf at 2.11 Å, 2 La at 2.66 Å
c) Pnma, 123.1 Å³ per formula unit, relative energy 0.0 kcal/mol
   La: 8 O at 2.42–2.99 Å
   La: 6 O at 2.30–2.52 Å
   Hf: 6 O at 2.04–2.36 Å
   O: 4 La at 2.30–2.44 Å
   O: 3 Hf at 2.05–2.36 Å, 1 La at 2.99 Å
   O: 1 Hf at 2.09 Å, 3 La at 2.48–2.55 Å
   O: 1 Hf at 2.09 Å, 3 La at 2.42–2.44 Å
   O: 1 Hf at 2.04 Å, 3 La at 2.52–2.87 Å
d) Pnma, 129.9 Å³ per formula unit, relative energy 1.5 kcal/mol
   La: 7 O at 2.43–2.58 Å
   La: 7 O at 2.48–2.55 Å
   Hf: 5 O at 1.94–2.07 Å
   O: 4 La at 2.44–2.48 Å
   O: 1 Hf at 1.94 Å, 2 La at 2.50 Å
   O: 1 Hf at 2.01 Å, 3 La at 2.43–2.48 Å
   O: 1 Hf at 2.03 Å, 3 La at 2.47–2.50 Å
   O: 2 Hf at 2.07 Å, 2 La at 2.55–2.58 Å


# Crystal structures of Na3LaHfSiP2O12 (±13 kJ/mol)

1) Cc, 268.6 Å³ per formula unit, relative energy 0.0 kJ/mol
   Na: 5 to 8 O at 2.23–3.04 Å
   La: 7 to 8 O at 2.22–3.33 Å
   Hf: 6 O at 1.99–2.18 Å
   Si: 4 O at 1.59–1.69 Å
   P: 4 O at 1.50–1.57 Å
   O: 0 to 1 P at 1.50–1.57 Å, 0 to 3 Na at 2.23–3.04 Å, 0 to 2 La at 2.22–3.33 Å, 0 to 1 Si at 1.59–1.69 Å, 0 to 1 Hf at 1.99–2.18 Å
2) Cc, 275.4 Å³ per formula unit, relative energy 34.2 kJ/mol
   Na: 6 to 7 O at 2.29–2.97 Å
   La: 6 O at 2.19–2.47 Å
   Hf: 6 O at 2.03–2.20 Å
   Si: 4 O at 1.60–1.66 Å
   P: 4 O at 1.51–1.57 Å
   O: 0 to 1 Si at 1.60–1.66 Å, 0 to 3 Na at 2.29–2.97 Å, 0 to 1 La at 2.19–2.47 Å, 0 to 1 P at 1.51–1.57 Å, 0 to 1 Hf at 2.03–2.20 Å


# Crystal structures of Mg14LaHf (±2 kcal/mol)

A) Amm2, 380.2 Å³ per formula unit, energy above the lowest 0.0 kcal/mol; a = 10.421 Å, b = 6.356 Å, c = 11.478 Å
   La: 2 Hf at 3.19 Å, 10 Mg at 3.23–3.34 Å
   Hf: 10 Mg at 3.13–3.43 Å, 2 La at 3.19 Å
   Mg: 8 to 12 Mg at 3.09–3.37 Å, 0 to 2 Hf at 3.13–3.43 Å, 0 to 2 La at 3.23–3.34 Å
B) P-6m2, 380.7 Å³ per formula unit, energy above the lowest 1.0 kcal/mol; a = 6.553 Å, c = 10.236 Å
   La: 12 Mg at 3.27 Å
   Hf: 12 Mg at 3.10–3.28 Å
   Mg: 10 to 12 Mg at 3.10–3.43 Å, 0 to 2 La at 3.27 Å, 0 to 2 Hf at 3.10–3.28 Å


# Crystal structures of Mg14LaHfO16 (±5 kcal/mol)

A) Pm, 351.0 Å³ per formula unit, energy above the lowest 0.0 kcal/mol; a = 8.222 Å, b = 4.090 Å, c = 10.439 Å, β = 90.3 °
   La: 5 O at 2.41–2.67 Å
   Hf: 5 O at 2.05–2.21 Å
   Mg: 5 to 6 O at 1.96–2.42 Å
   O: 3 to 6 Mg at 1.96–2.42 Å, 0 to 2 La at 2.41–2.67 Å, 0 to 2 Hf at 2.05–2.21 Å
B) Pm, 363.6 Å³ per formula unit, energy above the lowest 19.5 kcal/mol; a = 8.303 Å, b = 4.090 Å, c = 10.717 Å, β = 92.1 °
   La: 5 O at 2.42–2.78 Å
   Hf: 6 O at 2.03–2.11 Å
   Mg: 4 to 6 O at 1.96–2.52 Å
   O: 3 to 6 Mg at 1.96–2.52 Å, 0 to 2 La at 2.42–2.78 Å, 0 to 2 Hf at 2.03–2.11 Å


# Crystal structures of MgLa8Hf4O20 (±7 meV/atom)

a) Pm, 528.1 Å³ per formula unit, relative energy 78 meV/atom
   La: 7 O at 2.30–3.00 Å
   Hf: 5 O at 1.93–2.25 Å
   Mg: 5 O at 1.99–2.25 Å
   O: 2 to 4 La at 2.30–3.00 Å, 0 to 2 Hf at 1.93–2.25 Å, 0 to 2 Mg at 1.99–2.25 Å

b) Pm, 524.7 Å³ per formula unit, relative energy 0 meV/atom
   La: 7 to 8 O at 2.29–3.36 Å
   Hf: 5 O at 1.93–2.14 Å
   Mg: 4 O at 1.99–2.28 Å
   O: 2 to 4 La at 2.29–3.36 Å, 0 to 2 Mg at 1.99–2.28 Å, 0 to 2 Hf at 1.93–2.14 Å


# Crystal structures of Mg6LaHfO8 (±2 kcal/mol)

A) P4mm, 188.8 Å³ per formula unit, relative energy 0.0 kcal/mol; a = 4.144 Å, c = 10.995 Å
   La: 5 O at 2.62–2.66 Å
   Hf: 5 O at 2.08–2.24 Å
   Mg: 5 to 6 O at 1.98–2.47 Å
   O: 1 to 6 Mg at 1.98–2.47 Å, 0 to 2 La at 2.62–2.66 Å, 0 to 2 Hf at 2.08–2.24 Å

B) Pm, 202.4 Å³ per formula unit, relative energy 18.5 kcal/mol; a = 4.172 Å, b = 4.172 Å, c = 11.629 Å, β = 90.1 °
   La: 4 O at 2.43 Å
   Hf: 6 O at 2.03–2.11 Å
   Mg: 4 to 6 O at 2.01–2.26 Å
   O: 0 to 2 Hf at 2.03–2.11 Å, 3 to 6 Mg at 2.01–2.26 Å, 0 to 2 La at 2.43 Å


# Crystal structures of Li2HfO3 (±4 kJ/mol)

a) Cmmm, 63.0 Å³ per formula unit, relative energy 2.1 kJ/mol; a = 4.165 Å, b = 9.489 Å, c = 3.190 Å
   Li (0.500, 0.843, 0.000): 5 O at 1.91–2.18 Å
   Hf (0.000, 0.000, 0.500): 6 O at 2.08 Å
   O (0.500, 0.641, 0.000): 3 Li at 1.91–2.09 Å, 2 Hf at 2.08 Å
   O (0.500, 0.000, 0.500): 2 Hf at 2.08 Å, 4 Li at 2.18 Å
b) C2/m, 63.0 Å³ per formula unit, relative energy 2.2 kJ/mol; a = 9.487 Å, b = 4.164 Å, c = 3.190 Å, β = 91.1 °
   Li (0.657, 0.000, 0.506): 5 O at 1.91–2.19 Å
   Hf (0.500, 0.500, 0.000): 6 O at 2.08 Å
   O (0.858, 0.000, 0.492): 3 Li at 1.91–2.09 Å, 2 Hf at 2.08 Å
   O (0.500, 0.000, 0.000): 2 Hf at 2.08 Å, 4 Li at 2.18–2.19 Å
c) C2/m, 60.4 Å³ per formula unit, relative energy 20.0 kJ/mol; a = 5.369 Å, b = 9.232 Å, c = 5.206 Å, β = 110.5 °
   Li (0.000, 0.153, 0.000): 6 O at 2.14–2.28 Å
   Li (0.000, 0.500, 0.000): 6 O at 2.11–2.24 Å
   Li (0.500, 0.500, 0.500): 6 O at 2.19–2.24 Å
   Hf (0.000, 0.668, 0.500): 6 O at 2.07–2.09 Å
   O (0.245, 0.675, 0.268): 2 Hf at 2.07 Å, 4 Li at 2.19–2.28 Å
   O (0.226, 0.500, 0.740): 2 Hf at 2.09 Å, 4 Li at 2.11–2.24 Å
d) C2/c, 59.2 Å³ per formula unit, relative energy 0.0 kJ/mol; a = 5.341 Å, b = 8.952 Å, c = 5.346 Å, β = 112.2 °
   Li (0.000, 0.075, 0.250): 6 O at 2.03–2.36 Å
   Li (0.000, 0.759, 0.250): 6 O at 2.12–2.22 Å
   Hf (0.000, 0.409, 0.250): 6 O at 2.06–2.10 Å
   O (0.730, 0.076, 0.513): 4 Li at 2.03–2.36 Å, 2 Hf at 2.08–2.10 Å
   O (0.250, 0.250, 0.500): 2 Hf at 2.06 Å, 4 Li at 2.16–2.22 Å


# Crystal structures of Li6Hf2O7 (±7 meV/atom)

a) C2/c, 152.8 Å³ per formula unit, energy above the lowest 0 meV/atom; a = 10.351 Å, b = 5.938 Å, c = 10.108 Å, β = 100.3 °
   Li (0.207, 0.870, 0.395): 5 O at 1.97–2.25 Å
   Li (0.439, 0.644, 0.416): 5 O at 1.92–2.38 Å
   Li (0.434, 0.099, 0.398): 5 O at 1.97–2.30 Å
   Hf (0.316, 0.878, 0.135): 6 O at 2.02–2.14 Å
   O (0.251, 0.113, 0.256): 2 Hf at 2.04–2.11 Å, 4 Li at 2.13–2.38 Å
   O (0.367, 0.367, 0.498): 4 Li at 2.04–2.11 Å, 2 Hf at 2.12–2.14 Å
   O (0.378, 0.122, 0.022): 5 Li at 1.92–2.00 Å, 1 Hf at 2.02 Å
   O (0.500, 0.849, 0.250): 2 Hf at 2.05 Å, 4 Li at 2.25–2.30 Å

b) P2_1/c, 152.8 Å³ per formula unit, energy above the lowest 1 meV/atom; a = 5.295 Å, b = 5.989 Å, c = 10.255 Å, β = 110.0 °
   Li (0.793, 0.280, 0.144): 5 O at 1.96–2.19 Å
   Li (0.783, 0.733, 0.139): 5 O at 2.00–2.19 Å
   Li (0.157, 0.994, 0.123): 4 O at 1.89–2.14 Å
   Hf (0.270, 0.506, 0.134): 6 O at 2.02–2.15 Å
   O (0.500, 0.500, 0.000): 2 Hf at 2.12 Å, 4 Li at 2.18 Å
   O (0.010, 0.266, 0.003): 4 Li at 2.02–2.13 Å, 2 Hf at 2.12–2.15 Å
   O (0.959, 0.007, 0.244): 5 Li at 1.89–2.01 Å, 1 Hf at 2.02 Å
   O (0.480, 0.778, 0.237): 2 Hf at 2.04 Å, 3 Li at 2.14–2.19 Å


# Crystal structures of LiMg14HfO15 (±20 kJ/mol)

A) Pmm2, 302.7 Å³ per formula unit, relative energy 86.9 kJ/mol; a = 4.224 Å, b = 8.463 Å, c = 8.469 Å
   Li: 5 O at 2.07–2.19 Å
   Hf: 6 O at 2.11–2.14 Å
   Mg: 4 to 6 O at 2.03–2.23 Å
   O: 4 to 6 Mg at 2.03–2.23 Å, 0 to 2 Hf at 2.11–2.14 Å, 0 to 2 Li at 2.07–2.19 Å

B) Pmm2, 302.2 Å³ per formula unit, relative energy 0.0 kJ/mol; a = 4.237 Å, b = 8.480 Å, c = 8.412 Å
   Li: 6 O at 2.12–2.18 Å
   Hf: 5 O at 2.07–2.24 Å
   Mg: 4 to 6 O at 1.98–2.26 Å
   O: 4 to 6 Mg at 1.98–2.26 Å, 0 to 2 Li at 2.12–2.18 Å, 0 to 2 Hf at 2.07–2.24 Å

C) Pmm2, 303.2 Å³ per formula unit, relative energy 73.2 kJ/mol; a = 4.226 Å, b = 8.459 Å, c = 8.481 Å
   Li: 5 O at 2.07–2.16 Å
   Hf: 6 O at 2.07–2.19 Å
   Mg: 4 to 6 O at 1.97–2.26 Å
   O: 4 to 6 Mg at 1.97–2.26 Å, 0 to 2 Hf at 2.07–2.19 Å, 0 to 2 Li at 2.07–2.16 Å

D) Pmm2, 302.4 Å³ per formula unit, relative energy 21.9 kJ/mol; a = 4.240 Å, b = 8.449 Å, c = 8.441 Å
   Li: 6 O at 2.12–2.22 Å
   Hf: 5 O at 2.09–2.22 Å
   Mg: 4 to 6 O at 2.01–2.25 Å
   O: 4 to 6 Mg at 2.01–2.25 Å, 0 to 2 Li at 2.12–2.22 Å, 0 to 2 Hf at 2.09–2.22 Å


# Crystal structures of MgHf (±1.3 kJ/mol)

1) P4/mmm, 42.8 Å³ per formula unit, energy above the lowest 36.1 kJ/mol
   Hf: 4 Hf at 3.11 Å, 8 Mg at 3.12 Å
   Mg: 4 Mg at 3.11 Å, 8 Hf at 3.12 Å

2) R-3m, 43.7 Å³ per formula unit, energy above the lowest 28.7 kJ/mol
   Hf: 6 Hf at 3.07 Å, 6 Mg at 3.21 Å
   Mg: 6 Mg at 3.07 Å, 6 Hf at 3.21 Å

3) P4/nmm, 44.7 Å³ per formula unit, energy above the lowest 0.0 kJ/mol
   Hf: 12 Hf at 3.06–4.34 Å, 4 Mg at 3.29 Å
   Mg: 8 Mg at 3.07–3.23 Å, 4 Hf at 3.29 Å

4) Pm-3m, 41.7 Å³ per formula unit, energy above the lowest 35.9 kJ/mol
   Hf: 8 Mg at 3.00 Å, 6 Hf at 3.47 Å
   Mg: 8 Hf at 3.00 Å, 6 Mg at 3.47 Å

5) Pmma, 42.8 Å³ per formula unit, energy above the lowest 36.5 kJ/mol
   Hf: 8 Mg at 3.10–3.14 Å, 4 Hf at 3.10–3.14 Å
   Mg: 8 Hf at 3.10–3.14 Å, 4 Mg at 3.10–3.14 Å

6) P6_3mc, 44.9 Å³ per formula unit, energy above the lowest 65.0 kJ/mol
   Hf: 4 Mg at 3.02–3.16 Å, 6 Hf at 3.03 Å
   Mg: 4 Hf at 3.02–3.16 Å, 6 Mg at 3.03 Å